Crystal structures (computed, from a machine-learned potential, ±5 kJ/mol per atom)

### Mg4Ir2B3
Space group C2/m (No. 12), 18 atoms in the conventional cell
Cell: a = 8.561 Å, b = 4.819 Å, c = 6.843 Å, β = 115.79 °
Mg ×4; neighbours 2 B at 2.48 Å, 4 Ir at 2.71–2.91 Å, 6 Mg at 2.98–3.29 Å
Mg ×4; neighbours 3 B at 2.36–2.46 Å, 4 Ir at 2.80–3.29 Å, 6 Mg at 2.95–3.29 Å
B ×4; neighbours 1 B at 1.69 Å, 2 Ir at 2.13 Å, 4 Mg at 2.46–2.48 Å
B ×2; neighbours 2 Ir at 1.99 Å, 2 Mg at 2.36 Å
Ir ×4; neighbours 3 B at 1.99–2.13 Å, 8 Mg at 2.71–3.29 Å, 1 Ir at 2.88 Å
Volume 127.1 Å³ per formula unit, formation energy -278 kJ/mol

### Mg10Ir19B16
Space group I-43m (No. 217), 90 atoms in the conventional cell
Cell: a = 10.539 Å
Mg ×12; neighbours 2 B at 2.53 Å, 8 Ir at 2.93–3.09 Å, 3 Mg at 3.12–3.23 Å
Mg ×8; neighbours 3 B at 2.68 Å, 7 Ir at 2.80–3.04 Å, 3 Mg at 3.12 Å
B ×24; neighbours 5 Ir at 2.09–2.17 Å, 2 Mg at 2.53–2.68 Å
B ×8; neighbours 4 Ir at 2.04–2.14 Å
Ir ×24; neighbours 4 B at 2.09–2.17 Å, 4 Ir at 2.70 Å, 4 Mg at 2.80–3.04 Å
Ir ×12; neighbours 4 B at 2.15 Å, 4 Ir at 2.72 Å, 4 Mg at 3.09 Å
Ir ×2; neighbours 4 B at 2.04 Å, 4 Mg at 3.02 Å
Volume 585.3 Å³ per formula unit, formation energy -1661 kJ/mol

### MgIrB
Space group P6_222 (No. 180), 18 atoms in the conventional cell
Cell: a = 5.238 Å, c = 9.449 Å
Mg ×3; neighbours 4 B at 2.45 Å, 6 Ir at 2.65–2.72 Å, 4 Mg at 3.06 Å
Mg ×3; neighbours 4 B at 2.78 Å, 8 Ir at 2.86–3.30 Å, 6 Mg at 3.06–3.15 Å
B ×6; neighbours 1 B at 1.86 Å, 4 Ir at 2.20 Å, 4 Mg at 2.45–2.78 Å
Ir ×6; neighbours 4 B at 2.20 Å, 7 Mg at 2.65–3.30 Å, 4 Ir at 2.75–3.49 Å
Volume 37.4 Å³ per formula unit, formation energy -117 kJ/mol

### Mg2MnIr5B2
Space group P4/mbm (No. 127), 20 atoms in the conventional cell
Cell: a = 9.374 Å, c = 2.913 Å
Mg ×4; neighbours 1 B at 2.62 Å, 10 Ir at 2.76–2.92 Å, 2 Mg at 2.91 Å, 2 Mn at 3.45 Å
Mn ×2; neighbours 8 Ir at 2.58 Å, 2 Mn at 2.91 Å, 4 Mg at 3.45 Å
B ×4; neighbours 6 Ir at 2.15–2.21 Å, 1 Mg at 2.62 Å
Ir ×2; neighbours 4 B at 2.21 Å, 6 Ir at 2.75–2.91 Å, 4 Mg at 2.76 Å
Ir ×8; neighbours 2 B at 2.15 Å, 2 Mn at 2.58 Å, 6 Ir at 2.75–3.00 Å, 4 Mg at 2.80–2.92 Å
Volume 128.0 Å³ per formula unit, formation energy -396 kJ/mol


Crystal structure (±0.05 eV per atom)

Mg2Ir5B2Si
Space group P4/mbm (No. 127), 20 atoms in the conventional cell
Cell: a = 9.296 Å, c = 2.886 Å
Mg ×4 at 0.1749 0.3251 0.0000
Si ×2 at 0.0000 0.0000 0.0000
B ×4 at 0.8741 0.3741 0.0000
Ir ×2 at 0.0000 0.5000 0.5000
Ir ×8 at 0.0719 0.7912 0.5000
Volume 124.7 Å³ per formula unit, formation energy -5.49 eV per formula unit
Same arrangement of atoms: Mg2Ir5B2As, Mg2Ir5B2Ge, Mg2Rh5B2Ge, Mg2BeIr5B2